# Crystal structures of Li3SbS4 (calculated, from a machine-learned potential, ±5 kJ/mol)

a) Pmn2_1, 170.5 Å³ per formula unit, energy above the lowest 0.0 kJ/mol
   Li: 4 S at 2.41–2.48 Å
   Li: 4 S at 2.39–2.43 Å
   Sb: 4 S at 2.33 Å
   S: 1 Sb at 2.33 Å, 3 Li at 2.41–2.44 Å
   S: 1 Sb at 2.33 Å, 3 Li at 2.39–2.41 Å
   S: 1 Sb at 2.33 Å, 3 Li at 2.43–2.48 Å

b) P2/c, 139.7 Å³ per formula unit, energy above the lowest 47.5 kJ/mol
   Li: 6 S at 2.55–2.72 Å
   Li: 6 S at 2.49–2.78 Å
   Li: 6 S at 2.48–2.69 Å
   Sb: 6 S at 2.42–2.55 Å
   S: 1 Sb at 2.42 Å, 5 Li at 2.48–2.69 Å
   S: 2 Sb at 2.50–2.55 Å, 4 Li at 2.67–2.78 Å

c) P-43m, 220.9 Å³ per formula unit, energy above the lowest 93.2 kJ/mol
   Li: 4 S at 2.53 Å
   Sb: 4 S at 2.32 Å
   S: 1 Sb at 2.32 Å, 3 Li at 2.53 Å

d) Pnma, 159.8 Å³ per formula unit, energy above the lowest 57.3 kJ/mol
   Li: 5 S at 2.53–2.80 Å
   Li: 4 S at 2.53–2.55 Å
   Sb: 4 S at 2.33 Å
   S: 1 Sb at 2.33 Å, 4 Li at 2.53–2.80 Å
   S: 1 Sb at 2.33 Å, 3 Li at 2.53–2.63 Å
   S: 1 Sb at 2.34 Å, 4 Li at 2.58–2.60 Å

# Crystal structures of Li3Sc2P3O12 (±7 meV/atom)

A) P2_1/c, 237.6 Å³ per formula unit, relative energy 0 meV/atom; a = 8.777 Å, b = 8.796 Å, c = 15.073 Å, β = 125.3 °
   Li: 4 to 5 O at 1.91–2.40 Å
   Sc: 6 O at 1.99–2.20 Å
   P: 4 O at 1.51–1.55 Å
   O: 1 P at 1.51–1.55 Å, 1 Sc at 1.99–2.20 Å, 0 to 2 Li at 1.91–2.40 Å
B) P2_1/c, 236.2 Å³ per formula unit, relative energy 1 meV/atom; a = 8.835 Å, b = 8.755 Å, c = 15.049 Å, β = 125.8 °
   Li: 4 to 5 O at 1.90–2.36 Å
   Sc: 6 O at 1.98–2.18 Å
   P: 4 O at 1.50–1.55 Å
   O: 1 P at 1.50–1.55 Å, 0 to 2 Li at 1.90–2.36 Å, 1 Sc at 1.98–2.18 Å

# Crystal structures of Li3ScCl6 (±6 kJ/mol)

1) C2, 200.6 Å³ per formula unit, relative energy 0.0 kJ/mol; a = 6.278 Å, b = 10.838 Å, c = 23.682 Å, β = 95.2 °
   Li: 6 Cl at 2.49–2.63 Å
   Sc: 6 Cl at 2.47 Å
   Cl: 1 Sc at 2.47 Å, 3 Li at 2.49–2.63 Å

2) Fm-3m, 233.7 Å³ per formula unit, relative energy 239.4 kJ/mol; a = 9.777 Å
   Li: 0 to 6 Cl at 2.44 Å
   Sc: 6 Cl at 2.44 Å
   Cl: 1 Li at 2.44 Å, 1 Sc at 2.44 Å